Crystal structures (computed, machine-learned potential, ±1.2 kcal/mol per atom)

### ScAgSn
Space group Ima2 (No. 46), 36 atoms in the conventional cell
Cell: a = 8.627 Å, b = 12.200 Å, c = 7.066 Å
Sc ×4 at 0.7500 0.2073 0.4644; neighbours 5 Sn at 3.00–3.16 Å, 6 Ag at 3.10–3.33 Å, 4 Sc at 3.59–3.73 Å
Sc ×4 at 0.7500 0.7712 0.4890; neighbours 6 Sn at 2.99–3.58 Å, 6 Ag at 3.15–3.69 Å, 4 Sc at 3.49–3.63 Å
Sc ×4 at 0.2500 0.0017 0.8214; neighbours 5 Sn at 2.99–3.08 Å, 6 Ag at 3.13–3.54 Å, 4 Sc at 3.49–3.73 Å
Ag ×4 at 0.5000 0.0000 0.5012; neighbours 4 Sn at 2.72–2.78 Å, 2 Ag at 3.00 Å, 6 Sc at 3.13–3.53 Å
Ag ×8 at 0.0230 0.8784 0.1330; neighbours 4 Sn at 2.72–2.79 Å, 2 Ag at 2.99 Å, 6 Sc at 3.10–3.69 Å
Sn ×4 at 0.7500 0.9784 0.2560; neighbours 6 Ag at 2.76–2.79 Å, 4 Sc at 3.02–3.58 Å
Sn ×8 at 0.0035 0.6670 0.2570; neighbours 3 Ag at 2.72 Å, 6 Sc at 2.99–3.01 Å
Volume 62.0 Å³ per formula unit, formation energy -36 kcal/mol

### Sc2TcAg
Space group Fm-3m (No. 225), 16 atoms in the conventional cell
Cell: a = 6.588 Å
Sc ×8 at 0.7500 0.7500 0.7500; neighbours 4 Ag at 2.85 Å, 4 Tc at 2.85 Å, 6 Sc at 3.29 Å
Tc ×4 at 0.5000 0.5000 0.5000; neighbours 8 Sc at 2.85 Å, 6 Ag at 3.29 Å
Ag ×4 at 0.0000 0.0000 0.0000; neighbours 8 Sc at 2.85 Å, 6 Tc at 3.29 Å
Volume 71.5 Å³ per formula unit, formation energy -18 kcal/mol

### Sc6AgTe2
Space group Pnma (No. 62), 36 atoms in the conventional cell
Cell: a = 20.257 Å, b = 3.834 Å, c = 10.702 Å
Sc ×4 at 0.9919 0.2500 0.3900; neighbours 1 Te at 2.94 Å, 12 Sc at 3.05–3.83 Å, 1 Ag at 3.21 Å
Sc ×4 at 0.6375 0.2500 0.9386; neighbours 4 Te at 2.94–2.96 Å, 12 Sc at 3.28–4.07 Å
Sc ×4 at 0.0292 0.2500 0.8762; neighbours 3 Ag at 2.88–2.95 Å, 2 Te at 2.98 Å, 11 Sc at 3.46–4.02 Å
Sc ×4 at 0.3927 0.2500 0.8196; neighbours 2 Ag at 2.81 Å, 1 Te at 2.97 Å, 11 Sc at 3.12–3.83 Å
Sc ×4 at 0.3378 0.2500 0.5302; neighbours 2 Ag at 2.82 Å, 3 Te at 2.89–2.94 Å, 10 Sc at 3.27–4.07 Å
Sc ×4 at 0.2308 0.2500 0.2411; neighbours 4 Te at 2.91–3.11 Å, 10 Sc at 3.26–3.91 Å, 1 Ag at 3.32 Å
Ag ×4 at 0.0766 0.2500 0.1364; neighbours 9 Sc at 2.81–3.32 Å
Te ×4 at 0.8735 0.2500 0.2316; neighbours 7 Sc at 2.89–2.98 Å
Te ×4 at 0.7654 0.2500 0.5423; neighbours 8 Sc at 2.94–3.11 Å
Volume 207.8 Å³ per formula unit, formation energy -139 kcal/mol

---

Crystal structures (±0.05 eV/atom)

Sc2AgTl
Space group Fm-3m (No. 225), 16 atoms in the conventional cell
Cell: a = 6.954 Å
Sc ×8 at 0.7500 0.2500 0.7500
Tl ×4 at 0.0000 0.5000 0.5000
Ag ×4 at 0.5000 0.5000 0.5000
Volume 84.1 Å³ per formula unit, formation energy -0.364 eV/atom
Same arrangement of atoms: TiCu2Sn, RhAuZn2, Zr2MoIr, ZrNbRu2

YScAg2
Space group P4/mmm (No. 123), 4 atoms in the conventional cell
Cell: a = 4.953 Å, c = 3.514 Å
Y ×1 at 0.0000 0.0000 0.0000
Sc ×1 at 0.5000 0.5000 0.0000
Ag ×2 at 0.5000 0.0000 0.5000
Volume 86.2 Å³ per formula unit, formation energy -0.245 eV/atom
Same arrangement of atoms: Nb2CrRe, ScZrTc2, Zr2TcIr, Zr2TcRe